Relaxed crystal structure (computed, ±0.03 eV/atom)

LaNb8O14
Space group Pbam (No. 55), 46 atoms in the conventional cell
Cell: a = 9.081 Å, b = 10.258 Å, c = 5.953 Å
La ×2 at 0.0000 0.5000 0.5000; neighbours 12 O at 2.57–2.98 Å
Nb ×8 at 0.1258 0.9229 0.2688; neighbours 5 O at 2.04–2.18 Å, 4 Nb at 2.75–2.82 Å
Nb ×4 at 0.3788 0.6633 0.5000; neighbours 5 O at 2.06–2.17 Å, 4 Nb at 2.78–2.82 Å
Nb ×4 at 0.1149 0.6652 0.0000; neighbours 6 O at 1.92–2.06 Å
O ×4 at 0.2371 0.8179 0.0000; neighbours 3 Nb at 1.92–2.18 Å
O ×8 at 0.2314 0.5823 0.2613; neighbours 3 Nb at 2.06–2.12 Å, 1 La at 2.67 Å
O ×2 at 0.0000 0.0000 0.0000; neighbours 4 Nb at 2.12 Å
O ×4 at 0.2718 0.8522 0.5000; neighbours 3 Nb at 2.04–2.17 Å, 1 La at 2.57 Å
O ×8 at 0.0038 0.7462 0.2559; neighbours 3 Nb at 2.01–2.13 Å, 1 La at 2.91 Å
O ×2 at 0.0000 0.5000 0.0000; neighbours 2 Nb at 1.99 Å, 2 La at 2.98 Å
Volume 277.3 Å³ per formula unit, formation energy -2.752 eV/atom